Crystal structures (computed, ±0.07 eV/atom)

### Mg16NpAl12
Space group I-43m (No. 217), 58 atoms in the conventional cell
Cell: a = 10.489 Å
Mg ×8 at 0.8207 0.1793 0.1793; neighbours 6 Mg at 3.02–3.49 Å, 6 Al at 3.15 Å, 1 Np at 3.26 Å
Mg ×24 at 0.8580 0.1420 0.4626; neighbours 5 Al at 2.84–3.17 Å, 8 Mg at 3.02–3.49 Å
Np ×2 at 0.5000 0.5000 0.5000; neighbours 12 Al at 3.20 Å, 4 Mg at 3.26 Å
Al ×24 at 0.5904 0.4096 0.2234; neighbours 3 Al at 2.68–2.76 Å, 7 Mg at 2.84–3.17 Å, 1 Np at 3.20 Å
Volume 577.0 Å³ per formula unit, formation energy -0.063 eV/atom

### Ni3Se4
Space group Fd-3m (No. 227), 56 atoms in the conventional cell, origin choice 2
Cell: a = 9.935 Å
Ni ×8 at 0.3750 0.3750 0.3750; neighbours 4 Se at 2.30 Å
Ni ×16 at 0.2500 0.2500 0.0000; neighbours 6 Se at 2.40 Å
Se ×32 at 0.2587 0.2587 0.7587; neighbours 4 Ni at 2.30–2.40 Å
Volume 122.6 Å³ per formula unit, formation energy -0.401 eV/atom

### NaSm3Te6
Space group Cm (No. 8), 20 atoms in the conventional cell
Cell: a = 14.092 Å, b = 6.244 Å, c = 9.789 Å, β = 132.39 °
Na ×2 at 0.2390 0.5000 0.8635; neighbours 5 Te at 3.06–3.27 Å, 5 Sm at 4.15–4.45 Å
Sm ×2 at 0.6487 0.5000 0.4296; neighbours 7 Te at 3.01–3.28 Å, 6 Sm at 4.28–4.74 Å
Sm ×2 at 0.8309 0.5000 0.2150; neighbours 7 Te at 3.03–3.45 Å, 2 Na at 4.15 Å, 6 Sm at 4.28–4.74 Å
Sm ×2 at 0.9498 0.0000 0.6727; neighbours 7 Te at 3.08–3.24 Å, 6 Sm at 4.31–4.74 Å, 3 Na at 4.43–4.45 Å
Te ×2 at 0.1596 0.5000 0.4857; neighbours 1 Na at 3.06 Å, 4 Sm at 3.16–3.45 Å
Te ×2 at 0.9278 0.5000 0.6063; neighbours 4 Sm at 3.05–3.16 Å, 1 Na at 3.27 Å
Te ×4 at 0.5680 0.2806 0.0596; neighbours 1 Te at 2.74 Å, 3 Sm at 3.21–3.28 Å
Te ×2 at 0.2250 0.0000 0.8235; neighbours 3 Sm at 3.03–3.23 Å, 2 Na at 3.14 Å
Te ×2 at 0.8801 0.0000 0.2842; neighbours 4 Sm at 3.01–3.22 Å, 1 Na at 3.14 Å
Volume 318.1 Å³ per formula unit, formation energy -1.402 eV/atom